Polymorphs of CsMg14B (calculated, machine-learned potential, ±7 meV/atom)

a) P1, 397.3 Å³ per formula unit, energy above the lowest 15 meV/atom
   Cs: 21 Mg at 3.43–4.67 Å
   Mg: 8 to 11 Mg at 2.88–3.51 Å, 0 to 3 Cs at 3.43–4.67 Å, 0 to 1 B at 2.27–2.33 Å
   B: 6 Mg at 2.27–2.33 Å

b) P1, 391.4 Å³ per formula unit, energy above the lowest 0 meV/atom
   Cs: 18 Mg at 3.40–4.73 Å, 2 B at 3.81–3.93 Å, 2 Cs at 5.99 Å
   Mg: 6 to 12 Mg at 2.93–3.44 Å, 0 to 1 B at 2.40–2.43 Å, 0 to 3 Cs at 3.40–4.73 Å
   B: 6 Mg at 2.40–2.43 Å, 2 Cs at 3.81–3.93 Å


Polymorphs of CsMg14Bi

a) Cm, 411.6 Å³ per formula unit, relative energy 0 meV/atom; a = 11.387 Å, b = 6.672 Å, c = 10.837 Å, β = 90.0 °
   Cs: 14 Mg at 3.23–4.47 Å, 3 Bi at 3.44–4.87 Å
   Mg: 5 to 12 Mg at 2.89–3.41 Å, 0 to 1 Bi at 2.93–3.47 Å, 0 to 2 Cs at 3.23–4.47 Å
   Bi: 8 Mg at 2.93–3.47 Å, 3 Cs at 3.44–4.87 Å
b) P-6m2, 410.8 Å³ per formula unit, relative energy 35 meV/atom; a = 6.618 Å, c = 10.830 Å
   Cs: 18 Mg at 3.31–4.64 Å
   Mg: 10 to 12 Mg at 3.16–3.46 Å, 0 to 3 Cs at 3.31–4.64 Å, 0 to 2 Bi at 3.22–3.31 Å
   Bi: 12 Mg at 3.22–3.31 Å


Polymorphs of CsMg14CeO16

A) Amm2, 359.7 Å³ per formula unit, energy above the lowest 84 meV/atom; a = 3.992 Å, b = 13.618 Å, c = 13.232 Å
   Cs: 12 O at 2.61–3.95 Å
   Ce: 8 O at 2.32–2.81 Å
   Mg: 4 to 6 O at 1.99–2.39 Å
   O: 2 to 6 Mg at 1.99–2.39 Å, 0 to 2 Ce at 2.32–2.81 Å, 0 to 2 Cs at 2.61–3.95 Å
B) Pm, 374.5 Å³ per formula unit, energy above the lowest 0 meV/atom; a = 8.274 Å, b = 4.080 Å, c = 11.137 Å, β = 95.0 °
   Cs: 10 O at 2.76–4.00 Å
   Ce: 5 O at 2.20–2.82 Å
   Mg: 4 to 6 O at 1.88–2.45 Å
   O: 2 to 6 Mg at 1.88–2.45 Å, 0 to 2 Ce at 2.20–2.82 Å, 0 to 2 Cs at 2.76–4.00 Å


Polymorphs of CsMg14Cu (±10 kJ/mol)

1) P-6m2, 388.7 Å³ per formula unit, relative energy 115.7 kJ/mol; a = 6.466 Å, c = 10.736 Å
   Cs: 18 Mg at 3.23–4.54 Å
   Mg: 6 to 12 Mg at 3.03–3.36 Å, 0 to 2 Cu at 2.98–3.23 Å, 0 to 3 Cs at 3.23–4.54 Å
   Cu: 12 Mg at 2.98–3.23 Å
2) P1, 409.7 Å³ per formula unit, relative energy 0.0 kJ/mol; a = 6.178 Å, b = 6.221 Å, c = 12.412 Å, α = 88.7 °, β = 81.6 °, γ = 60.4 °
   Cs: 19 Mg at 3.56–4.79 Å, 3 Cu at 3.61–4.43 Å
   Mg: 3 to 12 Mg at 3.05–3.35 Å, 0 to 1 Cu at 2.57–2.88 Å, 0 to 3 Cs at 3.56–4.79 Å
   Cu: 5 Mg at 2.57–2.88 Å, 3 Cs at 3.61–4.43 Å